# Relaxed crystal structure (computed, machine-learned potential, ±0.7 kcal/mol per atom)

### Y2MoSe3O12
Space group P-1 (No. 2), 36 atoms in the conventional cell
Cell: a = 6.464 Å, b = 7.036 Å, c = 10.713 Å, α = 84.88 °, β = 73.04 °, γ = 86.59 °
Y ×2; neighbours 8 O at 2.29–2.44 Å
Y ×2; neighbours 8 O at 2.29–2.43 Å
Mo ×2; neighbours 6 O at 1.73–2.33 Å
Se ×2; neighbours 3 O at 1.67–1.74 Å
Se ×2; neighbours 3 O at 1.67–1.75 Å
Se ×2; neighbours 3 O at 1.70 Å
O ×2; neighbours 1 Mo at 1.75 Å, 1 Y at 2.34 Å
O ×2; neighbours 1 Se at 1.71 Å, 1 Mo at 2.33 Å, 1 Y at 2.41 Å
O ×2; neighbours 1 Mo at 1.76 Å, 1 Y at 2.34 Å
O ×2; neighbours 1 Se at 1.75 Å, 1 Mo at 2.10 Å, 1 Y at 2.42 Å
O ×2; neighbours 1 Mo at 1.73 Å, 1 Y at 2.29 Å
O ×2; neighbours 1 Se at 1.73 Å, 1 Mo at 2.16 Å, 1 Y at 2.38 Å
O ×2; neighbours 1 Se at 1.67 Å, 1 Y at 2.30 Å
O ×2; neighbours 1 Se at 1.74 Å, 2 Y at 2.30–2.41 Å
O ×2; neighbours 1 Se at 1.67 Å, 1 Y at 2.36 Å
O ×2; neighbours 1 Se at 1.72 Å, 2 Y at 2.29–2.43 Å
O ×2; neighbours 1 Se at 1.72 Å, 2 Y at 2.34–2.44 Å
O ×2; neighbours 1 Se at 1.70 Å, 2 Y at 2.34–2.38 Å
Volume 232.0 Å³ per formula unit, formation energy -888 kcal/mol